## Relaxed crystal structures (calculated, ±0.03 eV per atom)

CoP2O7
Space group P-1 (No. 2), 40 atoms in the conventional cell
Cell: a = 6.149 Å, b = 9.291 Å, c = 10.434 Å, α = 66.09 °, β = 79.88 °, γ = 73.23 °
Co ×2 at 0.2066 0.1101 0.7769; neighbours 6 O at 1.83–1.93 Å
Co ×2 at 0.1276 0.7499 0.7528; neighbours 6 O at 1.88–2.19 Å
P ×2 at 0.3970 0.1392 0.3023; neighbours 4 O at 1.51–1.59 Å
P ×2 at 0.5972 0.6287 0.1944; neighbours 4 O at 1.49–1.59 Å
P ×2 at 0.1969 0.7834 0.0334; neighbours 4 O at 1.49–1.60 Å
P ×2 at 0.0858 0.1530 0.5437; neighbours 4 O at 1.48–1.57 Å
O ×2 at 0.8454 0.7339 0.4032; neighbours 1 P at 1.55 Å, 1 Co at 1.86 Å
O ×2 at 0.5041 0.9800 0.2818; neighbours 1 P at 1.52 Å, 1 Co at 1.85 Å
O ×2 at 0.5616 0.2419 0.2777; neighbours 1 P at 1.51 Å, 1 Co at 1.90 Å
O ×2 at 0.6502 0.7899 0.1507; neighbours 1 P at 1.49 Å, 1 Co at 1.87 Å
O ×2 at 0.8992 0.2792 0.0490; neighbours 1 P at 1.49 Å, 1 Co at 1.96 Å
O ×2 at 0.4362 0.6574 0.0787; neighbours 2 P at 1.59 Å
O ×2 at 0.7895 0.4843 0.2040; neighbours 1 P at 1.49 Å, 1 Co at 1.96 Å
O ×2 at 0.4736 0.5709 0.3435; neighbours 1 P at 1.56 Å
O ×2 at 0.1877 0.2336 0.2212; neighbours 1 P at 1.51 Å, 1 Co at 1.88 Å
O ×2 at 0.7603 0.0473 0.0461; neighbours 1 P at 1.53 Å, 1 Co at 1.83 Å
O ×2 at 0.9245 0.2208 0.8245; neighbours 1 P at 1.53 Å, 1 Co at 1.84 Å
O ×2 at 0.3047 0.0833 0.4632; neighbours 2 P at 1.57–1.59 Å
O ×2 at 0.1103 0.7875 0.5438; neighbours 1 P at 1.48 Å, 1 Co at 2.08 Å
O ×2 at 0.0696 0.0125 0.6902; neighbours 1 P at 1.57 Å, 2 Co at 1.93–2.19 Å
Volume 130.1 Å³ per formula unit, formation energy -18.27 eV per formula unit

Co3P4O16
Space group P2_1/c (No. 14), 46 atoms in the conventional cell
Cell: a = 7.951 Å, b = 4.966 Å, c = 15.137 Å, β = 113.90 °
Co ×4 at 0.8150 0.3980 0.7965; neighbours 5 O at 1.80–1.89 Å
Co ×2 at 0.5000 0.5000 0.5000; neighbours 6 O at 1.92–2.02 Å
P ×4 at 0.5250 0.4913 0.1468; neighbours 4 O at 1.51–1.57 Å
P ×4 at 0.9421 0.0800 0.1222; neighbours 4 O at 1.49–1.55 Å
O ×4 at 0.7582 0.1477 0.0452; neighbours 1 P at 1.49 Å, 1 Co at 2.02 Å
O ×4 at 0.5896 0.4718 0.7934; neighbours 1 P at 1.53 Å, 1 Co at 1.81 Å
O ×4 at 0.4313 0.2420 0.8865; neighbours 1 P at 1.51 Å, 1 Co at 1.98 Å
O ×4 at 0.2807 0.6039 0.7782; neighbours 1 P at 1.57 Å, 1 Co at 1.81 Å
O ×4 at 0.0665 0.9803 0.7793; neighbours 1 P at 1.55 Å, 1 Co at 1.80 Å
O ×4 at 0.5605 0.7828 0.4312; neighbours 1 P at 1.51 Å, 1 Co at 1.92 Å
O ×4 at 0.9115 0.7985 0.3680; neighbours 1 P at 1.55 Å, 1 Co at 1.83 Å
O ×4 at 0.9754 0.1831 0.8990; neighbours 1 P at 1.55 Å, 1 Co at 1.89 Å
Volume 273.2 Å³ per formula unit, formation energy -38.09 eV per formula unit

CoP2O10
Space group P-1 (No. 2), 26 atoms in the conventional cell
Cell: a = 5.863 Å, b = 7.161 Å, c = 7.489 Å, α = 89.84 °, β = 81.65 °, γ = 89.79 °
Co ×1 at 0.0000 0.0000 0.0000; neighbours 6 O at 1.82–1.91 Å
Co ×1 at 0.5000 0.5000 0.5000; neighbours 6 O at 1.82–1.91 Å
P ×2 at 0.2288 0.1879 0.6527; neighbours 4 O at 1.45–1.80 Å
P ×2 at 0.2713 0.6872 0.8474; neighbours 4 O at 1.45–1.80 Å
O ×2 at 0.9951 0.7042 0.7703; neighbours 1 O at 1.30 Å, 1 P at 1.80 Å
O ×2 at 0.5051 0.2027 0.7295; neighbours 1 O at 1.30 Å, 1 P at 1.80 Å
O ×2 at 0.2614 0.5258 0.9653; neighbours 1 P at 1.45 Å
O ×2 at 0.2385 0.0272 0.5348; neighbours 1 P at 1.45 Å
O ×2 at 0.4301 0.6900 0.6681; neighbours 1 P at 1.52 Å, 1 Co at 1.86 Å
O ×2 at 0.0702 0.1906 0.8321; neighbours 1 P at 1.52 Å, 1 Co at 1.86 Å
O ×2 at 0.8693 0.8449 0.8346; neighbours 1 O at 1.30 Å, 1 Co at 1.91 Å
O ×2 at 0.6308 0.3431 0.6653; neighbours 1 O at 1.30 Å, 1 Co at 1.91 Å
O ×2 at 0.2244 0.3878 0.5739; neighbours 1 P at 1.55 Å, 1 Co at 1.82 Å
O ×2 at 0.2756 0.8865 0.9262; neighbours 1 P at 1.55 Å, 1 Co at 1.82 Å
Volume 155.5 Å³ per formula unit, formation energy -15.21 eV per formula unit